Crystal structures (computed, machine-learned potential, ±0.03 eV per atom)

NiNd4Mn3O12
Space group P-1 (No. 2), 20 atoms in the conventional cell
Cell: a = 5.364 Å, b = 5.578 Å, c = 7.652 Å, α = 89.91 °, β = 89.67 °, γ = 89.40 °
Nd ×2 at 0.4892 0.5553 0.7523; neighbours 10 O at 2.33–3.26 Å
Nd ×2 at 0.0139 0.0604 0.7536; neighbours 10 O at 2.33–3.29 Å
Mn ×1 at 0.5000 0.0000 0.5000; neighbours 6 O at 1.89–2.04 Å
Mn ×1 at 0.0000 0.5000 0.5000; neighbours 6 O at 1.92–2.13 Å
Mn ×1 at 0.5000 0.0000 0.0000; neighbours 6 O at 1.91–1.93 Å
Ni ×1 at 0.0000 0.5000 0.0000; neighbours 6 O at 2.02–2.09 Å
O ×2 at 0.2137 0.8048 0.9563; neighbours 1 Mn at 1.92 Å, 1 Ni at 2.09 Å, 3 Nd at 2.36–2.63 Å
O ×2 at 0.2954 0.3036 0.5442; neighbours 2 Mn at 1.95–2.04 Å, 3 Nd at 2.38–2.66 Å
O ×2 at 0.7851 0.1879 0.4535; neighbours 2 Mn at 1.89–2.13 Å, 3 Nd at 2.36–2.70 Å
O ×2 at 0.6932 0.7142 0.0461; neighbours 1 Mn at 1.93 Å, 1 Ni at 2.05 Å, 3 Nd at 2.37–2.66 Å
O ×2 at 0.5886 0.9772 0.7584; neighbours 2 Mn at 1.91–2.04 Å, 4 Nd at 2.33–3.26 Å
O ×2 at 0.9163 0.4794 0.7434; neighbours 1 Mn at 1.92 Å, 1 Ni at 2.02 Å, 4 Nd at 2.33–3.29 Å
Volume 229.0 Å³ per formula unit, formation energy -58.17 eV per formula unit

Na10Al4Hf4Si7S5O48
Space group P1 (No. 1), 234 atoms in the conventional cell
Cell: a = 8.734 Å, b = 15.189 Å, c = 22.123 Å, α = 90.57 °, β = 90.71 °, γ = 90.29 °
Na: neighbours 6 to 9 O at 2.21–3.03 Å
Hf: neighbours 6 O at 1.92–2.28 Å
Al: neighbours 4 to 6 O at 1.74–2.29 Å
Si: neighbours 4 O at 1.59–1.67 Å
S: neighbours 4 O at 1.43–1.50 Å
O: neighbours 0 to 1 S at 1.43–1.50 Å, 0 to 1 Al at 1.74–2.29 Å, 0 to 3 Na at 2.21–3.03 Å, 0 to 1 Si at 1.59–1.67 Å, 0 to 1 Hf at 1.92–2.28 Å
Volume 978.2 Å³ per formula unit, formation energy -211.39 eV per formula unit

K5In3Si7O21
Space group Pna2_1 (No. 33), 144 atoms in the conventional cell
Cell: a = 12.467 Å, b = 16.795 Å, c = 10.209 Å
K ×4 at 0.5677 0.3952 0.4066; neighbours 8 O at 2.68–3.55 Å
K ×4 at 0.3847 0.8460 0.0423; neighbours 8 O at 2.70–3.45 Å
K ×4 at 0.8242 0.0539 0.2670; neighbours 7 O at 2.76–3.28 Å
K ×4 at 0.9069 0.3633 0.8855; neighbours 8 O at 2.72–3.38 Å
K ×4 at 0.7621 0.6566 0.4316; neighbours 8 O at 2.73–3.50 Å
In ×4 at 0.5687 0.3605 0.7750; neighbours 5 O at 2.08–2.10 Å
In ×4 at 0.1414 0.5499 0.7924; neighbours 6 O at 2.07–2.24 Å
In ×4 at 0.3128 0.2326 0.2902; neighbours 6 O at 2.07–2.32 Å
Si ×4 at 0.3239 0.6079 0.5651; neighbours 4 O at 1.60–1.65 Å
Si ×4 at 0.3605 0.4591 0.7026; neighbours 4 O at 1.59–1.65 Å
Si ×4 at 0.4279 0.8363 0.7177; neighbours 4 O at 1.59–1.65 Å
Si ×4 at 0.1147 0.7932 0.0889; neighbours 4 O at 1.60–1.64 Å
Si ×4 at 0.0518 0.4936 0.0838; neighbours 4 O at 1.60–1.66 Å
Si ×4 at 0.9803 0.2036 0.0619; neighbours 4 O at 1.60–1.66 Å
Si ×4 at 0.2135 0.6308 0.0820; neighbours 4 O at 1.59–1.64 Å
O ×4 at 0.8361 0.7078 0.7981; neighbours 1 Si at 1.59 Å, 1 In at 2.11 Å, 3 K at 2.72–3.55 Å
O ×4 at 0.3837 0.9243 0.6690; neighbours 2 Si at 1.65 Å, 2 K at 2.80–3.17 Å
O ×4 at 0.7772 0.3624 0.4250; neighbours 1 Si at 1.61 Å, 2 In at 2.15–2.24 Å, 1 K at 2.68 Å
O ×4 at 0.1639 0.0103 0.0677; neighbours 2 Si at 1.65 Å, 1 K at 3.26 Å
O ×4 at 0.8921 0.4213 0.6243; neighbours 2 Si at 1.64 Å, 2 K at 2.85–3.17 Å
O ×4 at 0.0159 0.9657 0.2464; neighbours 1 Si at 1.61 Å, 1 In at 2.08 Å, 2 K at 2.82–2.92 Å
O ×4 at 0.1314 0.8033 0.6383; neighbours 1 Si at 1.60 Å, 1 In at 2.07 Å, 2 K at 2.75–2.79 Å
O ×4 at 0.6720 0.6328 0.1667; neighbours 2 Si at 1.64 Å, 2 K at 2.95 Å
O ×4 at 0.4335 0.9758 0.4308; neighbours 1 Si at 1.60 Å, 1 In at 2.10 Å, 2 K at 2.78–3.08 Å
O ×4 at 0.0380 0.8074 0.4081; neighbours 1 Si at 1.60 Å, 1 In at 2.10 Å, 2 K at 2.87–2.96 Å
O ×4 at 0.4907 0.7166 0.1307; neighbours 1 Si at 1.61 Å, 1 In at 2.10 Å, 2 K at 2.70–3.05 Å
O ×4 at 0.6893 0.7808 0.1419; neighbours 2 Si at 1.63 Å, 2 K at 3.09–3.39 Å
O ×4 at 0.4372 0.6395 0.6280; neighbours 2 Si at 1.64 Å, 1 K at 2.90 Å
O ×4 at 0.9289 0.4999 0.1268; neighbours 1 Si at 1.60 Å, 1 In at 2.08 Å, 2 K at 2.78–3.38 Å
O ×4 at 0.5355 0.8474 0.8038; neighbours 1 Si at 1.62 Å, 2 In at 2.18–2.32 Å, 1 K at 3.08 Å
O ×4 at 0.7745 0.3651 0.1574; neighbours 1 Si at 1.61 Å, 2 In at 2.18–2.24 Å, 1 K at 3.23 Å
O ×4 at 0.8729 0.1909 0.4349; neighbours 1 Si at 1.60 Å, 1 In at 2.10 Å, 3 K at 2.84–3.45 Å
O ×4 at 0.6900 0.3615 0.9172; neighbours 1 Si at 1.60 Å, 1 In at 2.10 Å, 2 K at 2.72–3.50 Å
O ×4 at 0.6817 0.4072 0.6442; neighbours 1 Si at 1.59 Å, 1 In at 2.09 Å, 2 K at 2.76–2.82 Å
O ×4 at 0.7825 0.0135 0.8176; neighbours 1 Si at 1.59 Å, 1 In at 2.07 Å, 2 K at 2.73–2.87 Å
O ×4 at 0.4607 0.7913 0.5803; neighbours 2 Si at 1.65 Å, 2 K at 2.85–3.03 Å
Volume 534.4 Å³ per formula unit, formation energy -99.26 eV per formula unit

MgGd2IrO6
Space group P2_1/c (No. 14), 20 atoms in the conventional cell
Cell: a = 5.331 Å, b = 5.683 Å, c = 9.293 Å, β = 124.80 °
Gd ×4 at 0.2300 0.9282 0.7512; neighbours 9 O at 2.27–3.21 Å
Mg ×2 at 0.5000 0.0000 0.5000; neighbours 6 O at 2.02–2.07 Å
Ir ×2 at 0.0000 0.5000 0.5000; neighbours 6 O at 2.00–2.04 Å
O ×4 at 0.7455 0.6961 0.5559; neighbours 1 Ir at 2.04 Å, 1 Mg at 2.05 Å, 3 Gd at 2.30–2.68 Å
O ×4 at 0.3594 0.5378 0.7479; neighbours 1 Ir at 2.00 Å, 1 Mg at 2.02 Å, 3 Gd at 2.27–3.21 Å
O ×4 at 0.8712 0.2000 0.5560; neighbours 1 Ir at 2.01 Å, 1 Mg at 2.07 Å, 3 Gd at 2.32–2.69 Å
Volume 115.6 Å³ per formula unit, formation energy -28.20 eV per formula unit